# Crystal structures (computed, ±0.05 eV/atom)

### SnS2O4
Space group P2_1/c (No. 14), 28 atoms in the conventional cell
Cell: a = 6.926 Å, b = 7.556 Å, c = 10.399 Å, β = 120.65 °
Sn ×4 at 0.6040 0.7513 0.4143; neighbours 4 O at 2.23–2.30 Å
S ×4 at 0.1036 0.5247 0.2756; neighbours 2 O at 1.51 Å, 1 S at 2.33 Å
S ×4 at 0.1779 0.6801 0.4898; neighbours 2 O at 1.51 Å, 1 S at 2.33 Å
O ×4 at 0.1796 0.3445 0.3480; neighbours 1 S at 1.51 Å, 1 Sn at 2.26 Å
O ×4 at 0.2635 0.5246 0.5964; neighbours 1 S at 1.51 Å, 1 Sn at 2.30 Å
O ×4 at 0.2875 0.6096 0.2588; neighbours 1 S at 1.51 Å, 1 Sn at 2.23 Å
O ×4 at 0.3728 0.7129 0.0043; neighbours 1 S at 1.51 Å, 1 Sn at 2.25 Å
Volume 117.0 Å³ per formula unit, formation energy -1.146 eV/atom

### TaPt3
Space group Pmmn (No. 59), 8 atoms in the conventional cell, origin choice 2
Cell: a = 4.554 Å, b = 5.527 Å, c = 4.856 Å
Ta ×2 at 0.7500 0.7500 0.6605; neighbours 12 Pt at 2.76–2.82 Å, 4 Ta at 3.91 Å
Pt ×4 at 0.2500 0.5003 0.8345; neighbours 8 Pt at 2.76–2.82 Å, 4 Ta at 2.77–2.82 Å
Pt ×2 at 0.2500 0.7500 0.3405; neighbours 4 Ta at 2.76 Å, 8 Pt at 2.77–2.82 Å
Volume 61.1 Å³ per formula unit, formation energy -0.747 eV/atom

### Mg16AgAl12
Space group R3m (No. 160), 87 atoms in the conventional cell
Cell: a = 14.678 Å, c = 9.165 Å
Mg ×9 at 0.8616 0.4308 0.8416; neighbours 5 Al at 2.93–3.13 Å, 1 Ag at 3.00 Å, 6 Mg at 3.06–3.25 Å
Mg ×9 at 0.2314 0.1157 0.1139; neighbours 4 Mg at 3.01–3.12 Å, 6 Al at 3.04–3.12 Å
Mg ×3 at 0.6667 0.3333 0.3332; neighbours 1 Ag at 2.81 Å, 3 Mg at 3.12 Å, 12 Al at 3.14–3.24 Å
Mg ×9 at 0.4005 0.2003 0.8839; neighbours 5 Al at 2.95–3.11 Å, 7 Mg at 3.01–3.13 Å
Mg ×18 at 0.0272 0.3743 0.9710; neighbours 5 Al at 2.85–3.11 Å, 7 Mg at 3.03–3.25 Å
Al ×9 at 0.5412 0.2706 0.6282; neighbours 3 Al at 2.68–2.76 Å, 8 Mg at 2.93–3.14 Å
Al ×9 at 0.0820 0.5410 0.7264; neighbours 3 Al at 2.68–2.75 Å, 8 Mg at 2.93–3.24 Å
Al ×18 at 0.1851 0.0008 0.8165; neighbours 3 Al at 2.69–2.75 Å, 7 Mg at 2.85–3.19 Å, 1 Ag at 2.94 Å
Ag ×3 at 0.6667 0.3333 0.0263; neighbours 4 Mg at 2.81–3.00 Å, 6 Al at 2.94 Å
Volume 569.9 Å³ per formula unit, formation energy -0.025 eV/atom